## Crystal structures of DyCr2O2 (computed, ±3 kJ/mol)

A) P1, 66.0 Å³ per formula unit, relative energy 12.6 kJ/mol
   Dy: 5 to 6 O at 2.15–2.58 Å
   Cr: 1 to 3 Cr at 1.95–2.61 Å, 1 to 3 O at 1.94–2.40 Å
   O: 1 to 4 Cr at 1.94–2.40 Å, 2 to 4 Dy at 2.15–2.58 Å
B) P1, 70.1 Å³ per formula unit, relative energy 0.0 kJ/mol
   Dy: 3 to 6 O at 2.15–2.44 Å
   Cr: 1 to 4 O at 1.89–2.29 Å, 1 to 3 Cr at 1.94–2.59 Å
   O: 1 to 3 Cr at 1.89–2.29 Å, 2 to 3 Dy at 2.15–2.44 Å

* * *

## Crystal structures of DyCr3S6 (±7 meV/atom)

A) Pna2_1, 179.5 Å³ per formula unit, energy above the lowest 0 meV/atom; a = 21.545 Å, b = 10.574 Å, c = 12.606 Å
   Dy: 8 S at 2.76–2.99 Å
   Cr: 6 S at 2.33–2.53 Å
   S: 3 Cr at 2.33–2.53 Å, 0 to 2 Dy at 2.76–2.99 Å
B) Pmn2_1, 179.5 Å³ per formula unit, energy above the lowest 0 meV/atom; a = 10.575 Å, b = 10.775 Å, c = 12.603 Å
   Dy: 8 S at 2.76–3.00 Å
   Cr: 6 S at 2.32–2.55 Å
   S: 3 Cr at 2.32–2.55 Å, 0 to 2 Dy at 2.76–3.00 Å

* * *

## Crystal structures of DyCrTeO6 (±1.4 kcal/mol)

1) P-31c, 109.4 Å³ per formula unit, relative energy 0.0 kcal/mol; a = 5.103 Å, c = 9.706 Å
   Dy (0.000, 0.000, 0.500): 6 O at 2.30 Å
   Cr (0.333, 0.667, 0.250): 6 O at 1.98 Å
   Te (0.333, 0.667, 0.750): 6 O at 1.92 Å
   O (0.643, 0.633, 0.360): 1 Te at 1.92 Å, 1 Cr at 1.98 Å, 1 Dy at 2.30 Å

2) P-31c, 103.5 Å³ per formula unit, relative energy 60.2 kcal/mol; a = 5.342 Å, c = 8.380 Å
   Dy (0.333, 0.667, 0.750): 6 O at 2.25 Å, 3 Te at 3.08 Å
   Cr (0.000, 0.000, 0.500): 6 O at 2.05 Å
   Te (0.667, 0.333, 0.750): 6 O at 1.93 Å, 3 Dy at 3.08 Å
   O (0.693, 0.047, 0.622): 1 Te at 1.93 Å, 1 Cr at 2.05 Å, 1 Dy at 2.25 Å